## Isostructural AYAl2, A = Pm, Sm, Dy and Tm, Fm-3m (No. 225) (computed, machine-learned potential, ±5 kJ/mol per atom)

compound: PmYAl2, SmYAl2, DyYAl2, TmYAl2
a (Å): 7.231, 7.215, 7.144, 7.102
volume per formula unit (Å³): 94.5, 93.9, 91.1, 89.5
A–Al distance (Å): 3.13, 3.12, 3.09, 3.08
formation energy from the elements (kJ/mol): -177, -175, -179, -175


## YAlN2 polymorphs (±7 meV/atom)

A) P2_1/c, 52.3 Å³ per formula unit, energy above the lowest 0 meV/atom
   Y: 6 N at 2.29–2.81 Å
   Al: 4 N at 1.87–1.94 Å
   N: 2 Al at 1.87–1.94 Å, 3 Y at 2.29–2.65 Å
   N: 2 Al at 1.87 Å, 3 Y at 2.29–2.81 Å
B) I-42d, 50.3 Å³ per formula unit, energy above the lowest 55 meV/atom
   Y: 8 N at 2.31–3.11 Å
   Al: 4 N at 1.90 Å
   N: 2 Al at 1.90 Å, 4 Y at 2.31–3.11 Å
C) Pbca, 50.0 Å³ per formula unit, energy above the lowest 55 meV/atom
   Y: 6 N at 2.30–2.64 Å
   Y: 6 N at 2.30–2.67 Å
   Al: 4 N at 1.92 Å
   Al: 4 N at 1.93 Å
   N: 2 Al at 1.92 Å, 3 Y at 2.30–2.62 Å
   N: 2 Al at 1.93 Å, 3 Y at 2.30–2.58 Å
   N: 2 Al at 1.93 Å, 3 Y at 2.30–2.64 Å
   N: 2 Al at 1.92 Å, 3 Y at 2.30–2.67 Å


## Na3YAlP3O12 polymorphs (±13 kJ/mol)

A) P1, 245.8 Å³ per formula unit, relative energy 1.6 kJ/mol; a = 8.810 Å, b = 8.888 Å, c = 12.564 Å, α = 88.5 °, β = 89.6 °, γ = 89.4 °
   Na: 6 to 9 O at 2.21–3.03 Å
   Y: 6 to 7 O at 2.14–2.61 Å
   Al: 6 O at 1.81–2.10 Å
   P: 4 O at 1.51–1.56 Å
   O: 1 P at 1.51–1.56 Å, 0 to 2 Y at 2.14–2.61 Å, 1 to 3 Na at 2.21–3.03 Å, 0 to 1 Al at 1.81–2.10 Å

B) P1, 242.0 Å³ per formula unit, relative energy 0.0 kJ/mol; a = 8.702 Å, b = 8.783 Å, c = 21.856 Å, α = 90.5 °, β = 90.2 °, γ = 119.6 °
   Na: 6 to 9 O at 2.25–3.04 Å
   Y: 6 to 7 O at 2.09–3.03 Å
   Al: 5 to 6 O at 1.80–2.07 Å
   P: 4 O at 1.50–1.58 Å
   O: 1 P at 1.50–1.58 Å, 0 to 2 Y at 2.09–3.03 Å, 0 to 3 Na at 2.25–3.04 Å, 0 to 1 Al at 1.80–2.07 Å


## Mg14YAlO16 polymorphs (±20 kJ/mol)

1) P2, 312.5 Å³ per formula unit, relative energy 0.0 kJ/mol; a = 8.514 Å, b = 4.299 Å, c = 8.541 Å, β = 91.1 °
   Y: 6 O at 2.15–2.44 Å
   Mg: 6 O at 1.98–2.31 Å
   Al: 5 O at 1.83–2.03 Å
   O: 0 to 1 Al at 1.83–2.03 Å, 4 to 6 Mg at 1.98–2.31 Å, 0 to 2 Y at 2.15–2.44 Å

2) P4mm, 315.1 Å³ per formula unit, relative energy 32.0 kJ/mol; a = 8.548 Å, c = 4.313 Å
   Y: 6 O at 2.16–2.31 Å
   Mg: 6 O at 1.97–2.33 Å
   Al: 5 O at 1.91–1.95 Å
   O: 0 to 1 Al at 1.91–1.95 Å, 4 to 6 Mg at 1.97–2.33 Å, 0 to 2 Y at 2.16–2.31 Å


## YNiAl polymorphs (±0.5 kcal/mol)

A) Amm2, 52.6 Å³ per formula unit, energy above the lowest 5.5 kcal/mol
   Y: 5 Ni at 2.94–3.20 Å, 7 Al at 3.12–3.19 Å, 4 Y at 3.25–3.46 Å
   Y: 4 Y at 3.01–3.26 Å, 7 Ni at 3.04–3.12 Å, 5 Al at 3.06–3.17 Å
   Al: 4 Ni at 2.54–2.68 Å, 2 Al at 2.74 Å, 6 Y at 3.06–3.17 Å
   Al: 2 Ni at 2.63–2.71 Å, 4 Al at 2.65–2.74 Å, 6 Y at 3.13–3.19 Å
   Ni: 6 Al at 2.63–2.71 Å, 6 Y at 3.12–3.20 Å
   Ni: 2 Al at 2.54 Å, 4 Ni at 2.67–2.71 Å, 6 Y at 2.94–3.09 Å
   Ni: 2 Al at 2.55 Å, 4 Ni at 2.67 Å, 6 Y at 2.95–3.08 Å

B) Amm2, 52.9 Å³ per formula unit, energy above the lowest 6.2 kcal/mol
   Y: 5 Ni at 2.92–3.11 Å, 7 Al at 3.10–3.24 Å, 4 Y at 3.17–3.57 Å
   Y: 7 Ni at 2.95–3.21 Å, 5 Al at 3.13–3.14 Å, 4 Y at 3.13–3.25 Å
   Al: 2 Ni at 2.56 Å, 4 Al at 2.63–2.67 Å, 6 Y at 3.13–3.24 Å
   Al: 2 Ni at 2.56 Å, 4 Al at 2.63–2.73 Å, 6 Y at 3.14–3.20 Å
   Al: 6 Ni at 2.52–2.78 Å, 6 Y at 3.10–3.13 Å
   Ni: 2 Al at 2.52–2.78 Å, 4 Ni at 2.64–2.76 Å, 6 Y at 2.92–3.21 Å
   Ni: 4 Al at 2.55 Å, 2 Ni at 2.76 Å, 6 Y at 3.06–3.17 Å

C) P-62m, 54.2 Å³ per formula unit, energy above the lowest 0.0 kcal/mol
   Y: 5 Ni at 2.84–2.94 Å, 6 Al at 3.09–3.18 Å, 6 Y at 3.67–3.78 Å
   Al: 4 Ni at 2.52–2.75 Å, 2 Al at 2.89 Å, 6 Y at 3.09–3.18 Å
   Ni: 3 Al at 2.75 Å, 6 Y at 2.84 Å
   Ni: 6 Al at 2.52 Å, 3 Y at 2.94 Å


## Mg6YAlO8 polymorphs (±7 meV/atom)

A) Pm, 187.8 Å³ per formula unit, relative energy 116 meV/atom; a = 6.061 Å, b = 4.113 Å, c = 7.539 Å, β = 92.4 °
   Y: 5 O at 2.10–2.45 Å
   Mg: 2 to 5 O at 1.93–2.21 Å
   Al: 5 O at 1.82–2.06 Å
   O: 0 to 2 Al at 1.82–2.06 Å, 1 to 5 Mg at 1.93–2.21 Å, 0 to 2 Y at 2.10–2.45 Å

B) P4mm, 173.7 Å³ per formula unit, relative energy 0 meV/atom; a = 4.025 Å, c = 10.721 Å
   Y: 5 O at 2.35–2.45 Å
   Mg: 5 to 6 O at 1.96–2.56 Å
   Al: 5 O at 1.92–2.01 Å
   O: 1 to 6 Mg at 1.96–2.56 Å, 0 to 2 Al at 1.92–2.01 Å, 0 to 2 Y at 2.35–2.45 Å


## YAl6Si30N45O3 polymorphs (±13 kcal/mol)

1) P1, 897.1 Å³ per formula unit, energy above the lowest 39.3 kcal/mol; a = 7.802 Å, b = 7.818 Å, c = 16.947 Å, α = 90.2 °, β = 90.1 °, γ = 119.8 °
   Y: 9 N at 2.32–3.10 Å, 1 O at 2.70 Å, 1 Si at 2.82 Å
   Al: 3 to 4 N at 1.76–1.90 Å, 0 to 1 O at 1.95 Å
   Si: 3 to 4 N at 1.65–1.84 Å, 0 to 1 O at 1.77–1.82 Å, 0 to 1 Y at 2.82 Å
   N: 0 to 3 Si at 1.65–1.84 Å, 0 to 3 Al at 1.76–1.90 Å, 0 to 1 Y at 2.32–3.10 Å
   O: 2 to 3 Si at 1.77–1.82 Å, 0 to 1 Al at 1.95 Å, 0 to 1 Y at 2.70 Å
2) P1, 895.0 Å³ per formula unit, energy above the lowest 0.0 kcal/mol; a = 7.781 Å, b = 7.800 Å, c = 16.948 Å, α = 89.7 °, β = 89.9 °, γ = 60.5 °
   Y: 9 N at 2.29–3.14 Å, 1 O at 3.16 Å
   Al: 3 to 4 N at 1.77–1.91 Å, 0 to 1 O at 1.86 Å
   Si: 3 to 4 N at 1.65–1.82 Å, 0 to 1 O at 1.69–1.83 Å
   N: 1 to 3 Si at 1.65–1.82 Å, 0 to 2 Al at 1.77–1.91 Å, 0 to 1 Y at 2.29–3.14 Å
   O: 1 to 3 Si at 1.69–1.83 Å, 0 to 2 Al at 1.86 Å, 0 to 1 Y at 3.16 Å


## Relaxed crystal structures (±0.05 eV per atom)

Y2Al3Si2
Space group C2/m (No. 12), 14 atoms in the conventional cell
Cell: a = 10.140 Å, b = 4.025 Å, c = 6.580 Å, β = 101.20 °
Y ×4 at 0.3801 0.0000 0.1773; neighbours 5 Si at 2.88–2.99 Å, 7 Al at 3.01–3.51 Å, 6 Y at 3.68–4.46 Å
Al ×4 at 0.1944 0.5000 0.3663; neighbours 2 Si at 2.59 Å, 2 Al at 2.77 Å, 5 Y at 3.17–3.51 Å
Al ×2 at 0.0000 0.0000 0.5000; neighbours 2 Si at 2.71 Å, 4 Y at 3.01 Å
Si ×4 at 0.4073 0.5000 0.8595; neighbours 1 Si at 2.37 Å, 3 Al at 2.59–2.71 Å, 5 Y at 2.88–2.99 Å
Volume 131.7 Å³ per formula unit, formation energy -4.13 eV per formula unit

---

Cd2Ni2C8N12O
Space group P1 (No. 1), 25 atoms in the conventional cell
Cell: a = 7.169 Å, b = 7.882 Å, c = 9.760 Å, α = 107.24 °, β = 100.80 °, γ = 110.26 °
Cd ×1 at 0.7691 0.5036 0.7672; neighbours 4 N at 2.19–2.22 Å
Cd ×1 at 0.2376 0.5047 0.2283; neighbours 4 N at 2.19 Å
Ni ×1 at 0.9924 0.0368 0.4397; neighbours 4 C at 1.85 Å
Ni ×1 at 0.4901 0.9755 0.0650; neighbours 4 C at 1.85–1.86 Å
C ×1 at 0.2690 0.2001 0.5574; neighbours 1 N at 1.16 Å, 1 Ni at 1.85 Å
C ×1 at 0.5871 0.8081 0.9563; neighbours 1 N at 1.16 Å, 1 Ni at 1.85 Å
C ×1 at 0.7460 0.1753 0.0985; neighbours 1 N at 1.16 Å, 1 Ni at 1.85 Å
C ×1 at 0.0776 0.8380 0.3815; neighbours 1 N at 1.16 Å, 1 Ni at 1.85 Å
C ×1 at 0.2290 0.7657 0.0067; neighbours 1 N at 1.17 Å, 1 Ni at 1.86 Å
C ×1 at 0.9195 0.2401 0.5215; neighbours 1 N at 1.16 Å, 1 Ni at 1.86 Å
C ×1 at 0.7156 0.8564 0.3288; neighbours 1 N at 1.16 Å, 1 Ni at 1.86 Å
C ×1 at 0.4017 0.1571 0.1682; neighbours 1 N at 1.16 Å, 1 Ni at 1.86 Å
N ×1 at 0.9776 0.8084 0.6886; neighbours 1 O at 1.15 Å
N ×1 at 0.6374 0.0268 0.7064; neighbours 1 N at 1.10 Å
N ×1 at 0.5560 0.8706 0.6305; neighbours 1 N at 1.10 Å
N ×1 at 0.2513 0.3248 0.9024
N ×1 at 0.4419 0.2946 0.6359; neighbours 1 C at 1.16 Å, 1 Cd at 2.19 Å
N ×1 at 0.6576 0.7128 0.8890; neighbours 1 C at 1.16 Å, 1 Cd at 2.21 Å
N ×1 at 0.9081 0.2909 0.1102; neighbours 1 C at 1.16 Å, 1 Cd at 2.20 Å
N ×1 at 0.1379 0.7169 0.3568; neighbours 1 C at 1.16 Å, 1 Cd at 2.19 Å
N ×1 at 0.0652 0.6312 0.9582; neighbours 1 C at 1.17 Å, 1 Cd at 2.22 Å
N ×1 at 0.8819 0.3666 0.5875; neighbours 1 C at 1.16 Å, 1 Cd at 2.22 Å
N ×1 at 0.5449 0.7353 0.2644; neighbours 1 C at 1.16 Å, 1 Cd at 2.20 Å
N ×1 at 0.3480 0.2753 0.2259; neighbours 1 C at 1.16 Å, 1 Cd at 2.21 Å
O ×1 at 0.1576 0.8839 0.7300; neighbours 1 N at 1.15 Å
Volume 467.5 Å³ per formula unit, formation energy 11.90 eV per formula unit

---

BaSrSmSbO6
Space group F-43m (No. 216), 40 atoms in the conventional cell
Cell: a = 8.428 Å
Ba ×4 at 0.0000 0.0000 0.5000; neighbours 12 O at 2.98 Å
Sr ×4 at 0.5000 0.0000 0.5000; neighbours 12 O at 2.98 Å
Sm ×4 at 0.2500 0.2500 0.2500; neighbours 6 O at 2.24 Å
Sb ×4 at 0.7500 0.2500 0.2500; neighbours 6 O at 1.97 Å
O ×24 at 0.9836 0.2500 0.2500; neighbours 1 Sb at 1.97 Å, 1 Sm at 2.24 Å, 2 Sr at 2.98 Å, 2 Ba at 2.98 Å
Volume 149.7 Å³ per formula unit, formation energy -29.51 eV per formula unit


## Mg16YAl12 polymorphs (±7 meV/atom)

a) I-43m, 578.9 Å³ per formula unit, relative energy 0 meV/atom
   Y: 12 Al at 3.21 Å, 4 Mg at 3.25 Å
   Mg: 5 to 6 Al at 2.84–3.16 Å, 6 to 8 Mg at 3.02–3.50 Å, 0 to 1 Y at 3.25 Å
   Al: 3 Al at 2.69–2.77 Å, 7 Mg at 2.84–3.16 Å, 1 Y at 3.21 Å
b) R3m, 580.4 Å³ per formula unit, relative energy 7 meV/atom
   Y: 7 Mg at 3.09–3.55 Å, 9 Al at 3.20–3.23 Å
   Mg: 3 to 7 Mg at 3.04–3.40 Å, 4 to 12 Al at 2.80–3.22 Å, 0 to 1 Y at 3.09–3.55 Å
   Al: 3 Al at 2.67–2.79 Å, 6 to 8 Mg at 2.80–3.22 Å, 0 to 1 Y at 3.20–3.23 Å


## YCuAl polymorphs (±1.9 kJ/mol)

a) P-62m, 56.8 Å³ per formula unit, relative energy 0.0 kJ/mol; a = 7.016 Å, c = 3.999 Å
   Y: 5 Cu at 2.91 Å, 6 Al at 3.17–3.22 Å, 6 Y at 3.66–4.00 Å
   Al: 4 Cu at 2.59–2.75 Å, 2 Al at 2.86 Å, 6 Y at 3.17–3.22 Å
   Cu: 3 to 6 Al at 2.59–2.75 Å, 3 to 6 Y at 2.91 Å

b) Cm, 58.9 Å³ per formula unit, relative energy 21.8 kJ/mol; a = 10.313 Å, b = 4.392 Å, c = 8.430 Å, β = 112.2 °
   Y: 5 to 7 Cu at 2.97–3.39 Å, 5 to 7 Al at 2.97–3.19 Å, 6 to 8 Y at 3.47–4.39 Å
   Al: 3 Cu at 2.49–3.14 Å, 0 to 1 Al at 2.71 Å, 6 Y at 2.97–3.19 Å
   Cu: 2 to 4 Al at 2.49–3.14 Å, 0 to 1 Cu at 2.56 Å, 6 Y at 2.97–3.39 Å